Relaxed crystal structures (computed, ±0.05 eV per atom)

Ba3Ga3N5
Space group C2/c (No. 15), 88 atoms in the conventional cell
Cell: a = 16.725 Å, b = 8.310 Å, c = 11.602 Å, β = 109.97 °
Ba ×4 at 0.5000 0.1561 0.2500; neighbours 6 N at 2.71–2.88 Å
Ba ×4 at 0.5000 0.6633 0.2500; neighbours 8 N at 2.88–3.10 Å
Ba ×8 at 0.3117 0.4117 0.1150; neighbours 6 N at 2.67–3.57 Å
Ba ×8 at 0.2942 0.8759 0.1639; neighbours 6 N at 2.71–3.02 Å
Ga ×8 at 0.0797 0.9356 0.0568; neighbours 4 N at 1.92–2.05 Å
Ga ×8 at 0.4022 0.2448 0.9504; neighbours 4 N at 1.97–2.01 Å
Ga ×8 at 0.0795 0.5676 0.9978; neighbours 4 N at 1.93–2.06 Å
N ×8 at 0.4549 0.0739 0.8813; neighbours 3 Ga at 1.98–2.06 Å, 3 Ba at 2.71–3.02 Å
N ×8 at 0.4701 0.3989 0.0803; neighbours 3 Ga at 1.97–2.05 Å, 3 Ba at 2.74–2.88 Å
N ×8 at 0.3425 0.4078 0.8253; neighbours 2 Ga at 1.99–2.01 Å, 5 Ba at 2.76–3.57 Å
N ×8 at 0.3486 0.1038 0.0402; neighbours 2 Ga at 1.97–2.01 Å, 4 Ba at 2.67–2.88 Å
N ×8 at 0.1374 0.7690 0.0016; neighbours 2 Ga at 1.92 Å, 4 Ba at 2.80–3.22 Å
Volume 189.5 Å³ per formula unit, formation energy -7.45 eV per formula unit

---

Ba4GaN3O
Space group Pbca (No. 61), 72 atoms in the conventional cell
Cell: a = 7.737 Å, b = 24.744 Å, c = 7.813 Å
Ba ×8 at 0.1213 0.4379 0.8425; neighbours 3 N at 2.73–2.92 Å, 3 O at 2.81–3.21 Å
Ba ×8 at 0.4673 0.0596 0.6457; neighbours 3 O at 2.63–3.48 Å, 3 N at 2.65–3.12 Å
Ba ×8 at 0.0373 0.2648 0.7395; neighbours 6 N at 2.71–3.51 Å
Ba ×8 at 0.2911 0.1481 0.9709; neighbours 5 N at 2.63–3.26 Å, 1 O at 3.02 Å
Ga ×8 at 0.2862 0.1704 0.5158; neighbours 3 N at 1.88–1.93 Å
N ×8 at 0.4239 0.3727 0.8611; neighbours 1 Ga at 1.93 Å, 6 Ba at 2.73–3.26 Å
N ×8 at 0.1299 0.1289 0.6510; neighbours 1 Ga at 1.91 Å, 6 Ba at 2.65–3.51 Å
N ×8 at 0.2952 0.2465 0.5086; neighbours 1 Ga at 1.88 Å, 5 Ba at 2.63–2.91 Å
O ×8 at 0.2459 0.0277 0.0196; neighbours 7 Ba at 2.63–3.48 Å
Volume 187.0 Å³ per formula unit, formation energy -9.83 eV per formula unit

---

BaNdGaO4
Space group P2_12_12_1 (No. 19), 28 atoms in the conventional cell
Cell: a = 5.806 Å, b = 7.070 Å, c = 9.875 Å
Ba ×4 at 0.0047 0.4215 0.0782; neighbours 11 O at 2.57–3.39 Å
Nd ×4 at 0.0123 0.2519 0.7020; neighbours 8 O at 2.30–2.75 Å
Ga ×4 at 0.9866 0.4648 0.4178; neighbours 4 O at 1.84–1.87 Å
O ×4 at 0.0002 0.5996 0.5781; neighbours 1 Ga at 1.85 Å, 2 Nd at 2.42–2.75 Å, 3 Ba at 2.75–2.94 Å
O ×4 at 0.7570 0.5565 0.3031; neighbours 1 Ga at 1.87 Å, 2 Nd at 2.30–2.60 Å, 3 Ba at 2.81–3.15 Å
O ×4 at 0.8284 0.2505 0.4709; neighbours 1 Ga at 1.85 Å, 2 Nd at 2.51 Å, 2 Ba at 2.57–3.20 Å
O ×4 at 0.2469 0.5141 0.3172; neighbours 1 Ga at 1.84 Å, 2 Nd at 2.44 Å, 3 Ba at 2.82–3.39 Å
Volume 101.3 Å³ per formula unit, formation energy -21.68 eV per formula unit

---

Ba6Nd2Ga4O15
Space group P2/c (No. 13), 54 atoms in the conventional cell
Cell: a = 8.035 Å, b = 5.990 Å, c = 18.563 Å, β = 90.99 °
Ba ×4 at 0.9968 0.2432 0.5788; neighbours 10 O at 2.51–3.40 Å
Ba ×4 at 0.5294 0.2452 0.5922; neighbours 9 O at 2.70–3.24 Å
Ba ×2 at 0.5000 0.2904 0.2500; neighbours 10 O at 2.63–3.62 Å
Ba ×2 at 0.0000 0.3401 0.2500; neighbours 8 O at 2.66–3.00 Å
Nd ×4 at 0.7456 0.2534 0.4093; neighbours 6 O at 2.28–2.42 Å
Ga ×4 at 0.7454 0.2558 0.0601; neighbours 4 O at 1.85–1.87 Å
Ga ×4 at 0.7287 0.2166 0.7644; neighbours 4 O at 1.81–1.87 Å
O ×2 at 0.5000 0.7924 0.2500; neighbours 2 Ga at 1.85 Å, 4 Ba at 2.95–3.01 Å
O ×4 at 0.7352 0.4819 0.5074; neighbours 1 Ga at 1.85 Å, 1 Nd at 2.28 Å, 4 Ba at 2.70–3.24 Å
O ×4 at 0.5520 0.2317 0.1118; neighbours 1 Ga at 1.85 Å, 1 Nd at 2.42 Å, 3 Ba at 2.63–3.16 Å
O ×4 at 0.7304 0.9755 0.4924; neighbours 1 Ga at 1.87 Å, 1 Nd at 2.28 Å, 4 Ba at 2.89–3.10 Å
O ×4 at 0.8089 0.6711 0.1815; neighbours 1 Ga at 1.81 Å, 4 Ba at 2.51–3.62 Å
O ×4 at 0.7528 0.5729 0.3381; neighbours 1 Ga at 1.87 Å, 1 Nd at 2.33 Å, 4 Ba at 2.75–3.09 Å
O ×4 at 0.7731 0.0606 0.3007; neighbours 1 Ga at 1.83 Å, 1 Nd at 2.34 Å, 3 Ba at 2.66–3.40 Å
O ×4 at 0.9638 0.2374 0.0925; neighbours 1 Ga at 1.85 Å, 1 Nd at 2.34 Å, 4 Ba at 2.90–3.20 Å
Volume 446.7 Å³ per formula unit, formation energy -80.07 eV per formula unit